# Relaxed crystal structure (calculated, ±1.2 kcal/mol per atom)

### Na2GeN2
Space group Pbca (No. 61), 160 atoms in the conventional cell
Cell: a = 11.089 Å, b = 11.161 Å, c = 16.424 Å
Na ×8 at 0.9029 0.8497 0.8776; neighbours 4 N at 2.29–2.64 Å
Na ×8 at 0.1030 0.0477 0.9818; neighbours 5 N at 2.45–2.62 Å
Na ×8 at 0.3178 0.8349 0.7645; neighbours 5 N at 2.47–2.56 Å
Na ×8 at 0.6294 0.9296 0.9718; neighbours 4 N at 2.43–2.49 Å
Na ×8 at 0.3624 0.2888 0.8777; neighbours 5 N at 2.33–2.77 Å
Na ×8 at 0.2979 0.1110 0.7229; neighbours 5 N at 2.40–2.97 Å
Na ×8 at 0.2820 0.0154 0.8743; neighbours 4 N at 2.22–2.48 Å
Na ×8 at 0.9376 0.6104 0.8725; neighbours 5 N at 2.38–2.88 Å
Ge ×8 at 0.8579 0.1807 0.9399; neighbours 4 N at 1.88–1.94 Å
Ge ×8 at 0.1080 0.3042 0.9414; neighbours 4 N at 1.88 Å
Ge ×8 at 0.9274 0.3558 0.8023; neighbours 4 N at 1.86–1.92 Å
Ge ×8 at 0.0517 0.1068 0.8140; neighbours 4 N at 1.87–1.92 Å
N ×8 at 0.9315 0.0525 0.8850; neighbours 2 Ge at 1.87 Å, 4 Na at 2.29–2.49 Å
N ×8 at 0.7340 0.1148 0.0041; neighbours 2 Ge at 1.88 Å, 5 Na at 2.43–2.88 Å
N ×8 at 0.0410 0.4223 0.8728; neighbours 2 Ge at 1.86–1.89 Å, 4 Na at 2.22–2.56 Å
N ×8 at 0.1353 0.9758 0.7663; neighbours 2 Ge at 1.88–1.90 Å, 5 Na at 2.45–2.85 Å
N ×8 at 0.1743 0.1839 0.8753; neighbours 2 Ge at 1.88–1.90 Å, 5 Na at 2.23–2.97 Å
N ×8 at 0.7986 0.2924 0.8643; neighbours 2 Ge at 1.88 Å, 4 Na at 2.33–2.52 Å
N ×8 at 0.9922 0.2256 0.7398; neighbours 2 Ge at 1.92 Å, 5 Na at 2.38–2.64 Å
N ×8 at 0.9834 0.2466 0.0089; neighbours 2 Ge at 1.88–1.94 Å, 5 Na at 2.33–2.67 Å
Volume 63.5 Å³ per formula unit, formation energy -31 kcal/mol